## Polymorphs of NaFe2Si4O12 (computed, from a machine-learned potential, ±3 kcal/mol)

1) P2, 205.9 Å³ per formula unit, energy above the lowest 0.0 kcal/mol; a = 5.278 Å, b = 8.647 Å, c = 9.299 Å, β = 104.0 °
   Na: 8 O at 2.30–2.86 Å
   Fe: 6 O at 1.78–2.19 Å
   Si: 4 O at 1.58–1.67 Å
   O: 1 to 2 Si at 1.58–1.67 Å, 0 to 2 Fe at 1.78–2.19 Å, 0 to 1 Na at 2.30–2.86 Å
2) C2, 206.5 Å³ per formula unit, energy above the lowest 2.8 kcal/mol; a = 9.573 Å, b = 8.680 Å, c = 5.261 Å, β = 109.2 °
   Na: 8 O at 2.35–2.82 Å
   Fe: 6 O at 1.86–2.11 Å
   Si: 4 O at 1.60–1.66 Å
   O: 1 to 2 Si at 1.60–1.66 Å, 0 to 2 Fe at 1.86–2.11 Å, 0 to 1 Na at 2.35–2.82 Å

---

## Polymorphs of NaFe7P6O24 (±7 meV/atom)

1) P1, 500.1 Å³ per formula unit, energy above the lowest 365 meV/atom; a = 7.013 Å, b = 8.975 Å, c = 9.564 Å, α = 62.8 °, β = 70.7 °, γ = 74.5 °
   Na: 5 O at 2.39–2.98 Å
   Fe: 4 to 5 O at 1.75–2.49 Å
   P: 3 to 4 O at 1.49–1.69 Å
   O: 0 to 2 P at 1.49–1.69 Å, 0 to 3 Fe at 1.75–2.49 Å, 0 to 1 Na at 2.39–2.98 Å, 0 to 1 O at 1.48 Å

2) P1, 411.2 Å³ per formula unit, energy above the lowest 0 meV/atom; a = 6.394 Å, b = 7.953 Å, c = 9.295 Å, α = 105.2 °, β = 108.5 °, γ = 101.6 °
   Na: 8 O at 2.40–2.95 Å
   Fe: 5 to 6 O at 1.89–2.25 Å
   P: 4 O at 1.50–1.57 Å
   O: 1 P at 1.50–1.57 Å, 1 to 2 Fe at 1.89–2.25 Å, 0 to 1 Na at 2.40–2.95 Å